Relaxed crystal structure (calculated, from a machine-learned potential, ±0.03 eV/atom)

InVO4
Space group C2/m (No. 12), 48 atoms in the conventional cell
Cell: a = 10.272 Å, b = 9.402 Å, c = 7.031 Å, β = 104.83 °
V ×4; neighbours 4 O at 1.66–1.78 Å
V ×4; neighbours 4 O at 1.67–1.86 Å
In ×4; neighbours 6 O at 2.09–2.24 Å
In ×4; neighbours 6 O at 2.08–2.22 Å
O ×4; neighbours 1 V at 1.86 Å, 3 In at 2.22–2.24 Å
O ×4; neighbours 1 V at 1.68 Å, 1 In at 2.08 Å
O ×8; neighbours 1 V at 1.66 Å, 1 In at 2.12 Å
O ×8; neighbours 1 V at 1.78 Å, 2 In at 2.14–2.17 Å
O ×8; neighbours 1 V at 1.67 Å, 1 In at 2.09 Å
Volume 82.0 Å³ per formula unit, formation energy -2.177 eV/atom

* * *

Relaxed crystal structures

Ba2MgMoO6
Space group Fm-3m (No. 225), 40 atoms in the conventional cell
Cell: a = 8.050 Å
Ba ×8 at 0.2500 0.7500 0.2500; neighbours 12 O at 2.85 Å
Mg ×4 at 0.0000 0.5000 0.5000; neighbours 6 O at 2.10 Å
Mo ×4 at 0.0000 0.0000 0.5000; neighbours 6 O at 1.92 Å
O ×24 at 0.7385 0.0000 0.0000; neighbours 1 Mo at 1.92 Å, 1 Mg at 2.10 Å, 4 Ba at 2.85 Å
Volume 130.4 Å³ per formula unit, formation energy -2.919 eV/atom
Same arrangement of atoms: Cs2NaEuCl6, Ba2HgUO6, K2TlInI6, Sr2CeZrO6

Li4Fe3Nb2Sb3O16
Space group P1 (No. 1), 28 atoms in the conventional cell
Cell: a = 6.158 Å, b = 6.226 Å, c = 9.824 Å, α = 88.37 °, β = 87.80 °, γ = 60.98 °
Li ×1 at 0.6761 0.6686 0.1150; neighbours 4 O at 2.03–2.09 Å
Li ×1 at 0.2163 0.9087 0.0365; neighbours 4 O at 1.90–2.07 Å
Li ×1 at 0.0106 0.9844 0.5114; neighbours 4 O at 1.88–2.24 Å
Li ×1 at 0.3353 0.3184 0.5770; neighbours 4 O at 1.89–2.21 Å
Nb ×1 at 0.6704 0.6466 0.4993; neighbours 6 O at 1.83–2.22 Å
Nb ×1 at 0.3028 0.3599 0.0256; neighbours 6 O at 1.85–2.21 Å
Fe ×1 at 0.3414 0.7778 0.7675; neighbours 5 O at 1.91–2.08 Å
Fe ×1 at 0.1751 0.1578 0.2948; neighbours 6 O at 2.05–2.24 Å
Fe ×1 at 0.1769 0.6669 0.2953; neighbours 6 O at 2.05–2.28 Å
Sb ×1 at 0.8554 0.3235 0.8012; neighbours 3 O at 1.96–2.09 Å
Sb ×1 at 0.7679 0.8492 0.8081; neighbours 3 O at 1.98–2.03 Å
Sb ×1 at 0.6647 0.1652 0.2765; neighbours 6 O at 1.94–2.04 Å
O ×1 at 0.8048 0.3337 0.3923; neighbours 1 Nb at 2.02 Å, 1 Sb at 2.04 Å, 1 Fe at 2.19 Å, 1 Li at 2.24 Å
O ×1 at 0.9608 0.5014 0.5926; neighbours 1 Nb at 1.83 Å, 1 Li at 2.02 Å
O ×1 at 0.5382 0.7762 0.9213; neighbours 1 Fe at 1.97 Å, 1 Sb at 1.98 Å, 2 Li at 2.05–2.07 Å
O ×1 at 0.0256 0.0162 0.6997; neighbours 1 Li at 1.88 Å, 1 Fe at 1.92 Å, 1 Sb at 1.96 Å
O ×1 at 0.9928 0.0058 0.1899; neighbours 1 Li at 1.90 Å, 1 Sb at 1.94 Å, 2 Fe at 2.10–2.11 Å
O ×1 at 0.8028 0.8609 0.3990; neighbours 1 Sb at 2.04 Å, 1 Nb at 2.08 Å, 1 Li at 2.14 Å, 1 Fe at 2.23 Å
O ×1 at 0.4989 0.5268 0.6337; neighbours 1 Fe at 1.91 Å, 1 Nb at 2.00 Å, 1 Li at 2.09 Å
O ×1 at 0.5223 0.9371 0.6562; neighbours 1 Sb at 2.03 Å, 1 Fe at 2.08 Å, 1 Li at 2.21 Å, 1 Nb at 2.22 Å
O ×1 at 0.6414 0.1797 0.8941; neighbours 2 Sb at 2.01–2.09 Å, 1 Nb at 2.21 Å
O ×1 at 0.3332 0.8335 0.4026; neighbours 1 Li at 2.01 Å, 2 Fe at 2.05 Å, 1 Nb at 2.08 Å
O ×1 at 0.4954 0.0449 0.1534; neighbours 1 Sb at 2.00 Å, 1 Li at 2.09 Å, 1 Nb at 2.13 Å, 1 Fe at 2.19 Å
O ×1 at 0.5092 0.4597 0.1509; neighbours 1 Sb at 2.02 Å, 1 Li at 2.03 Å, 1 Nb at 2.11 Å, 1 Fe at 2.28 Å
O ×1 at 0.3566 0.3191 0.3848; neighbours 1 Li at 1.89 Å, 1 Sb at 1.95 Å, 2 Fe at 2.06–2.08 Å
O ×1 at 0.1439 0.2074 0.9294; neighbours 1 Nb at 1.94 Å, 1 Li at 1.97 Å, 1 Sb at 2.03 Å
O ×1 at 0.0475 0.4910 0.1594; neighbours 1 Nb at 1.88 Å, 1 Li at 2.06 Å, 2 Fe at 2.15–2.24 Å
O ×1 at 0.2167 0.6381 0.9188; neighbours 1 Nb at 1.85 Å, 1 Fe at 2.01 Å, 1 Li at 2.07 Å
Volume 329.1 Å³ per formula unit, formation energy -1.972 eV/atom

Na2In2Nb6Si7S5O48
Space group P1 (No. 1), 210 atoms in the conventional cell
Cell: a = 8.757 Å, b = 15.105 Å, c = 22.577 Å, α = 90.05 °, β = 90.06 °, γ = 90.06 °
Na: neighbours 5 to 6 O at 2.25–3.04 Å
Nb: neighbours 6 O at 1.81–2.23 Å
In: neighbours 6 O at 1.97–2.36 Å
Si: neighbours 4 O at 1.55–1.69 Å
S: neighbours 4 O at 1.44–1.51 Å
O: neighbours 0 to 1 Si at 1.55–1.69 Å, 0 to 1 In at 1.97–2.36 Å, 0 to 1 Na at 2.25–3.04 Å, 0 to 1 Nb at 1.81–2.23 Å, 0 to 1 S at 1.44–1.51 Å
Volume 995.4 Å³ per formula unit, formation energy -2.437 eV/atom

Cd2PbO4
Space group Pbam (No. 55), 14 atoms in the conventional cell
Cell: a = 5.651 Å, b = 9.852 Å, c = 3.288 Å
Cd ×4 at 0.0651 0.3226 0.0000; neighbours 6 O at 2.26–2.38 Å
Pb ×2 at 0.0000 0.0000 0.5000; neighbours 6 O at 2.13–2.19 Å
O ×4 at 0.1394 0.7991 0.5000; neighbours 1 Pb at 2.13 Å, 4 Cd at 2.34 Å
O ×4 at 0.2466 0.0388 0.0000; neighbours 2 Pb at 2.19 Å, 2 Cd at 2.26–2.38 Å
Volume 91.5 Å³ per formula unit, formation energy -1.215 eV/atom